Lowest-energy products of mixtures of solids, 0 K (computed)

CuBr2 + LaBr3: no products of lower energy found
CrCl3 + WCl4: no products of lower energy found